Relaxed crystal structures (computed, machine-learned potential, ±5 kJ/mol per atom)

Na3GdV2O8
Space group Cc (No. 9), 168 atoms in the conventional cell
Cell: a = 29.218 Å, b = 5.520 Å, c = 13.916 Å, β = 91.24 °
Na ×4 at 0.2142 0.4885 0.4187; neighbours 6 O at 2.27–2.65 Å
Na ×4 at 0.3374 0.4573 0.3274; neighbours 6 O at 2.26–2.94 Å
Na ×4 at 0.1095 0.5590 0.0757; neighbours 6 O at 2.30–2.81 Å
Na ×4 at 0.0047 0.4448 0.2335; neighbours 6 O at 2.29–2.88 Å
Na ×4 at 0.4371 0.4809 0.0013; neighbours 6 O at 2.26–2.88 Å
Na ×4 at 0.3994 0.9887 0.3874; neighbours 6 O at 2.28–2.65 Å
Na ×4 at 0.0564 0.0026 0.1520; neighbours 6 O at 2.37–2.56 Å
Na ×4 at 0.2760 0.9563 0.4784; neighbours 6 O at 2.26–2.97 Å
Na ×4 at 0.1766 0.0226 0.3020; neighbours 6 O at 2.27–2.85 Å
Gd ×4 at 0.3847 0.0593 0.6358; neighbours 8 O at 2.27–3.22 Å
Gd ×4 at 0.0572 0.9012 0.4014; neighbours 8 O at 2.30–2.94 Å
Gd ×4 at 0.2293 0.5597 0.1701; neighbours 8 O at 2.26–3.19 Å
V ×4 at 0.2843 0.0084 0.2506; neighbours 4 O at 1.68–1.72 Å
V ×4 at 0.4467 0.4641 0.2539; neighbours 4 O at 1.69–1.73 Å
V ×4 at 0.3294 0.4921 0.0552; neighbours 4 O at 1.68–1.72 Å
V ×4 at 0.1667 0.0361 0.0510; neighbours 4 O at 1.69–1.73 Å
V ×4 at 0.1140 0.4593 0.3084; neighbours 4 O at 1.70–1.74 Å
V ×4 at 0.4999 0.0453 0.9994; neighbours 4 O at 1.69–1.74 Å
O ×4 at 0.4351 0.6308 0.1523; neighbours 1 V at 1.71 Å, 2 Na at 2.26–2.88 Å, 1 Gd at 2.27 Å
O ×4 at 0.3532 0.2173 0.0279; neighbours 1 V at 1.71 Å, 1 Gd at 2.32 Å, 3 Na at 2.53–2.88 Å
O ×4 at 0.0057 0.5821 0.3892; neighbours 1 V at 1.70 Å, 1 Na at 2.29 Å, 1 Gd at 2.32 Å
O ×4 at 0.2600 0.2816 0.2785; neighbours 1 V at 1.71 Å, 1 Gd at 2.32 Å, 3 Na at 2.54–2.85 Å
O ×4 at 0.1084 0.5783 0.4198; neighbours 1 V at 1.70 Å, 1 Na at 2.30 Å, 1 Gd at 2.34 Å
O ×4 at 0.4146 0.5747 0.3436; neighbours 1 V at 1.69 Å, 3 Na at 2.30–2.41 Å
O ×4 at 0.3386 0.5682 0.1710; neighbours 1 V at 1.68 Å, 1 Na at 2.26 Å, 2 Gd at 2.51–3.19 Å
O ×4 at 0.0334 0.3752 0.0737; neighbours 1 V at 1.69 Å, 3 Na at 2.42–2.44 Å, 1 Gd at 2.94 Å
O ×4 at 0.1095 0.0099 0.5259; neighbours 1 V at 1.72 Å, 1 Gd at 2.36 Å, 2 Na at 2.37–2.48 Å
O ×4 at 0.1709 0.4725 0.2791; neighbours 1 V at 1.72 Å, 2 Na at 2.30–2.51 Å, 1 Gd at 2.36 Å
O ×4 at 0.1781 0.1347 0.6517; neighbours 1 V at 1.72 Å, 1 Gd at 2.26 Å, 2 Na at 2.27–2.81 Å
O ×4 at 0.0975 0.1573 0.3040; neighbours 1 V at 1.74 Å, 1 Gd at 2.30 Å, 2 Na at 2.43–2.56 Å
O ×4 at 0.1797 0.3375 0.0732; neighbours 1 V at 1.73 Å, 1 Gd at 2.31 Å, 2 Na at 2.39–2.58 Å
O ×4 at 0.2745 0.9336 0.1348; neighbours 1 V at 1.68 Å, 1 Na at 2.26 Å, 2 Gd at 2.50–3.22 Å
O ×4 at 0.2579 0.7834 0.3140; neighbours 1 V at 1.72 Å, 1 Gd at 2.48 Å, 4 Na at 2.52–2.94 Å
O ×4 at 0.2713 0.4736 0.0315; neighbours 1 V at 1.72 Å, 2 Na at 2.27–2.49 Å, 1 Gd at 2.36 Å
O ×4 at 0.4429 0.0330 0.0275; neighbours 1 V at 1.72 Å, 2 Na at 2.31–2.50 Å, 1 Gd at 2.35 Å
O ×4 at 0.4341 0.1611 0.2339; neighbours 1 V at 1.73 Å, 1 Gd at 2.31 Å, 2 Na at 2.38–2.57 Å
O ×4 at 0.1986 0.0717 0.4605; neighbours 1 V at 1.69 Å, 3 Na at 2.30–2.42 Å
O ×4 at 0.3563 0.2846 0.4918; neighbours 1 V at 1.72 Å, 1 Gd at 2.49 Å, 4 Na at 2.53–2.97 Å
O ×4 at 0.0039 0.0117 0.2791; neighbours 1 V at 1.72 Å, 1 Gd at 2.36 Å, 2 Na at 2.37–2.47 Å
O ×4 at 0.0802 0.6394 0.2379; neighbours 1 V at 1.70 Å, 3 Na at 2.43–2.47 Å, 1 Gd at 2.79 Å
O ×4 at 0.0160 0.1516 0.4998; neighbours 1 V at 1.74 Å, 1 Gd at 2.30 Å, 2 Na at 2.42–2.55 Å
O ×4 at 0.3424 0.9709 0.7737; neighbours 1 V at 1.72 Å, 2 Na at 2.28–2.48 Å, 1 Gd at 2.36 Å
Volume 187.0 Å³ per formula unit, formation energy -3619 kJ/mol

---

MgCr4S10
Space group Cm (No. 8), 30 atoms in the conventional cell
Cell: a = 13.055 Å, b = 3.461 Å, c = 13.461 Å, β = 116.61 °
Mg ×2 at 0.7422 0.5000 0.5347; neighbours 6 S at 2.42–2.65 Å
Cr ×2 at 0.5017 0.5000 0.8566; neighbours 6 S at 2.29–2.40 Å
Cr ×2 at 0.5230 0.0000 0.6553; neighbours 6 S at 2.32–2.51 Å
Cr ×2 at 0.4965 0.0000 0.3508; neighbours 6 S at 2.35–2.42 Å
Cr ×2 at 0.4865 0.5000 0.1275; neighbours 6 S at 2.17–2.43 Å
S ×2 at 0.3931 0.0000 0.7353; neighbours 3 Cr at 2.37–2.38 Å, 1 Mg at 2.53 Å
S ×2 at 0.6298 0.5000 0.7731; neighbours 3 Cr at 2.34–2.40 Å
S ×2 at 0.6098 0.5000 0.3260; neighbours 3 Cr at 2.39–2.43 Å, 1 Mg at 2.56 Å
S ×2 at 0.3803 0.0000 0.1574; neighbours 3 Cr at 2.35 Å
S ×2 at 0.1166 0.5000 0.1249; neighbours 1 S at 2.07 Å, 2 Cr at 2.43 Å
S ×2 at 0.3740 0.5000 0.3649; neighbours 1 S at 2.08 Å, 2 Cr at 2.42 Å
S ×2 at 0.3916 0.5000 0.5265; neighbours 1 S at 2.08 Å, 2 Cr at 2.51 Å, 2 Mg at 2.65 Å
S ×2 at 0.6179 0.0000 0.5447; neighbours 2 Cr at 2.32–2.37 Å, 2 Mg at 2.42 Å
S ×2 at 0.8901 0.0000 0.9479; neighbours 2 Cr at 2.17–2.29 Å
S ×2 at 0.6236 0.0000 0.9744; neighbours 1 S at 2.07 Å, 2 Cr at 2.40 Å
Volume 271.9 Å³ per formula unit, formation energy -1084 kJ/mol

---

RuC8N6
Space group P-3m1 (No. 164), 15 atoms in the conventional cell
Cell: a = 7.356 Å, c = 4.876 Å
Ru ×1 at 0.0000 0.0000 0.5000; neighbours 6 N at 2.02 Å
C ×2 at 0.3333 0.6667 0.8047; neighbours 3 C at 1.40 Å
C ×6 at 0.2243 0.7757 0.7634; neighbours 1 N at 1.16 Å, 1 C at 1.40 Å
N ×6 at 0.1349 0.8651 0.7181; neighbours 1 C at 1.16 Å, 1 Ru at 2.02 Å
Volume 228.5 Å³ per formula unit, formation energy 723 kJ/mol

---

Relaxed crystal structure (±3 kJ/mol per atom)

### LaBiS2O
Space group P2_1/m (No. 11), 10 atoms in the conventional cell
Cell: a = 4.057 Å, b = 4.018 Å, c = 13.873 Å, β = 90.05 °
La ×2 at 0.7497 0.2500 0.5898; neighbours 4 O at 2.37 Å, 5 S at 3.18–3.89 Å
Bi ×2 at 0.2656 0.7500 0.8691; neighbours 6 S at 2.48–3.39 Å
S ×2 at 0.7053 0.2500 0.8865; neighbours 5 Bi at 2.70–3.39 Å
S ×2 at 0.2505 0.7500 0.6904; neighbours 1 Bi at 2.48 Å, 5 La at 3.18–3.89 Å
O ×2 at 0.7503 0.7500 0.4997; neighbours 4 La at 2.37 Å
Volume 113.1 Å³ per formula unit, formation energy -914 kJ/mol